## Crystal structure (calculated, ±1.2 kcal/mol per atom)

### SrCuH4C4O8
Space group P2/c (No. 13), 36 atoms in the conventional cell
Cell: a = 7.301 Å, b = 8.518 Å, c = 6.621 Å, β = 96.20 °
Sr ×2 at 0.0000 0.8651 0.2500; neighbours 8 O at 2.44–2.69 Å
Cu ×2 at 0.5000 0.5919 0.2500; neighbours 4 O at 1.95 Å
H ×4 at 0.5515 0.8365 0.5801; neighbours 1 C at 1.10 Å
H ×4 at 0.8431 0.4480 0.2249; neighbours 1 C at 1.10 Å
C ×4 at 0.6694 0.8486 0.4917; neighbours 1 H at 1.10 Å, 2 O at 1.25–1.27 Å
C ×4 at 0.8040 0.4007 0.3683; neighbours 1 H at 1.10 Å, 2 O at 1.23–1.28 Å
O ×4 at 0.6797 0.7548 0.3447; neighbours 1 C at 1.27 Å, 1 Cu at 1.97 Å, 1 Sr at 2.66 Å
O ×4 at 0.7872 0.9524 0.5370; neighbours 1 C at 1.25 Å, 2 Sr at 2.52–2.69 Å
O ×4 at 0.9170 0.6799 0.9750; neighbours 1 C at 1.23 Å, 1 Sr at 2.44 Å
O ×4 at 0.6421 0.4334 0.4119; neighbours 1 C at 1.28 Å, 1 Cu at 1.95 Å
Volume 204.6 Å³ per formula unit, formation energy -537 kcal/mol